Relaxed crystal structures (computed, ±3 kJ/mol per atom)

LiCoSiO4
Space group C222_1 (No. 20), 28 atoms in the conventional cell
Cell: a = 7.337 Å, b = 7.383 Å, c = 6.172 Å
Li ×4 at 0.5000 0.6800 0.2500
Co ×4 at 0.1688 0.5000 0.5000
Si ×4 at 0.5000 0.6748 0.7500
O ×8 at 0.4761 0.7962 0.9681
O ×8 at 0.3281 0.5359 0.7240
Volume 83.6 Å³ per formula unit, formation energy -1495 kJ/mol

---

Ni3Cr2VP6O24
Space group R3 (No. 146), 108 atoms in the conventional cell
Cell: a = 8.470 Å, c = 19.668 Å
V ×3 at 0.3333 0.6667 0.5180
Cr ×3 at 0.3333 0.6667 0.6663
Cr ×3 at 0.3333 0.6667 0.1695
Ni ×3 at 0.3333 0.6667 0.0249
Ni ×3 at 0.3333 0.6667 0.8128
Ni ×3 at 0.3333 0.6667 0.3080
P ×9 at 0.6663 0.6355 0.0805
P ×9 at 0.2977 0.2951 0.2509
O ×9 at 0.5429 0.6763 0.3522
O ×9 at 0.8322 0.8289 0.0733
O ×9 at 0.3528 0.8570 0.4760
O ×9 at 0.4999 0.6480 0.1017
O ×9 at 0.5454 0.8482 0.8550
O ×9 at 0.5025 0.3346 0.2583
O ×9 at 0.3190 0.4843 0.2361
O ×9 at 0.3290 0.4556 0.9829
Volume 407.3 Å³ per formula unit, formation energy -7436 kJ/mol

---

Relaxed crystal structure (±0.07 eV/atom)

Mg16UAl12
Space group I-43m (No. 217), 58 atoms in the conventional cell
Cell: a = 10.488 Å
Mg ×24 at 0.9631 0.6420 0.6420; neighbours 5 Al at 2.84–3.17 Å, 8 Mg at 3.02–3.49 Å
Mg ×8 at 0.1798 0.8202 0.8202; neighbours 6 Mg at 3.02–3.49 Å, 6 Al at 3.15 Å, 1 U at 3.27 Å
U ×2 at 0.5000 0.5000 0.5000; neighbours 12 Al at 3.19 Å, 4 Mg at 3.27 Å
Al ×24 at 0.2238 0.5902 0.5902; neighbours 3 Al at 2.67–2.76 Å, 7 Mg at 2.84–3.17 Å, 1 U at 3.19 Å
Volume 576.8 Å³ per formula unit, formation energy -0.055 eV/atom
Same arrangement of atoms: Mg16YAl12, Mg16ScAl12, Mg16PrAl12, SrMg16Al12